# Relaxed crystal structures (computed, from a machine-learned potential, ±1.2 kcal/mol per atom)

### C2H6Si
Space group Cc (No. 9), 396 atoms in the conventional cell
Cell: a = 9.266 Å, b = 17.075 Å, c = 24.879 Å, β = 92.40 °
Si: neighbours 0 to 3 C at 1.87–1.91 Å, 1 to 4 Si at 2.33–2.37 Å
H: neighbours 1 C at 1.09 Å
C: neighbours 3 H at 1.09 Å, 1 Si at 1.87–1.91 Å
Volume 89.4 Å³ per formula unit, formation energy -40 kcal/mol

### C2H6Si
Space group P-1 (No. 2), 72 atoms in the conventional cell
Cell: a = 9.039 Å, b = 9.254 Å, c = 9.723 Å, α = 75.99 °, β = 81.88 °, γ = 65.75 °
Si ×2 at 0.8317 0.3403 0.3285; neighbours 3 C at 1.88 Å, 1 Si at 2.34 Å
Si ×2 at 0.0142 0.6409 0.0689; neighbours 2 C at 1.88 Å, 2 Si at 2.36 Å
Si ×2 at 0.0345 0.3725 0.1598; neighbours 4 Si at 2.34–2.37 Å
Si ×2 at 0.2926 0.1891 0.2363; neighbours 3 C at 1.88 Å, 1 Si at 2.35 Å
H ×2 at 0.4397 0.1984 0.9976; neighbours 1 C at 1.09 Å
H ×2 at 0.2514 0.2051 0.4937; neighbours 1 C at 1.09 Å
H ×2 at 0.4263 0.8905 0.3028; neighbours 1 C at 1.09 Å
H ×2 at 0.4589 0.1376 0.4374; neighbours 1 C at 1.09 Å
H ×2 at 0.3319 0.3451 0.3935; neighbours 1 C at 1.09 Å
H ×2 at 0.2150 0.9537 0.3410; neighbours 1 C at 1.09 Å
H ×2 at 0.2932 0.9478 0.1647; neighbours 1 C at 1.09 Å
H ×2 at 0.9366 0.0406 0.3595; neighbours 1 C at 1.09 Å
H ×2 at 0.7925 0.1367 0.2273; neighbours 1 C at 1.09 Å
H ×2 at 0.7269 0.1226 0.4082; neighbours 1 C at 1.09 Å
H ×2 at 0.5904 0.5224 0.1819; neighbours 1 C at 1.09 Å
H ×2 at 0.6222 0.6213 0.3020; neighbours 1 C at 1.09 Å
H ×2 at 0.5349 0.4768 0.3639; neighbours 1 C at 1.09 Å
H ×2 at 0.5737 0.1177 0.1377; neighbours 1 C at 1.09 Å
H ×2 at 0.4636 0.3286 0.0910; neighbours 1 C at 1.09 Å
H ×2 at 0.8954 0.4480 0.5149; neighbours 1 C at 1.09 Å
H ×2 at 0.9875 0.2343 0.5482; neighbours 1 C at 1.09 Å
H ×2 at 0.7278 0.7946 0.1508; neighbours 1 C at 1.09 Å
H ×2 at 0.8357 0.9215 0.0902; neighbours 1 C at 1.09 Å
H ×2 at 0.8699 0.7927 0.2596; neighbours 1 C at 1.09 Å
H ×2 at 0.2400 0.6466 0.1852; neighbours 1 C at 1.09 Å
H ×2 at 0.7773 0.3323 0.5857; neighbours 1 C at 1.09 Å
H ×2 at 0.1875 0.7983 0.0295; neighbours 1 C at 1.09 Å
H ×2 at 0.3074 0.5958 0.0169; neighbours 1 C at 1.09 Å
C ×2 at 0.3073 0.9757 0.2638; neighbours 3 H at 1.09 Å, 1 Si at 1.88 Å
C ×2 at 0.8781 0.3390 0.5112; neighbours 3 H at 1.09 Å, 1 Si at 1.88 Å
C ×2 at 0.2058 0.6725 0.0758; neighbours 3 H at 1.09 Å, 1 Si at 1.88 Å
C ×2 at 0.8451 0.8020 0.1504; neighbours 3 H at 1.09 Å, 1 Si at 1.88 Å
C ×2 at 0.3367 0.2227 0.4066; neighbours 3 H at 1.09 Å, 1 Si at 1.88 Å
C ×2 at 0.4567 0.2113 0.1022; neighbours 3 H at 1.09 Å, 1 Si at 1.88 Å
C ×2 at 0.6261 0.5059 0.2891; neighbours 3 H at 1.09 Å, 1 Si at 1.88 Å
C ×2 at 0.8211 0.1413 0.3311; neighbours 3 H at 1.09 Å, 1 Si at 1.88 Å
Volume 89.8 Å³ per formula unit, formation energy -39 kcal/mol